Crystal structure (calculated, ±0.03 eV/atom)

### Na2CuF4
Space group P2_1/c (No. 14), 14 atoms in the conventional cell
Cell: a = 3.244 Å, b = 9.246 Å, c = 5.556 Å, β = 92.29 °
Na ×4 at 0.9874 0.1820 0.5784; neighbours 7 F at 2.26–2.64 Å
Cu ×2 at 0.5000 0.0000 0.0000; neighbours 6 F at 1.90–2.34 Å
F ×4 at 0.4925 0.3094 0.3726; neighbours 1 Cu at 1.90 Å, 4 Na at 2.26–2.35 Å
F ×4 at 0.9332 0.0490 0.2339; neighbours 2 Cu at 1.93–2.34 Å, 3 Na at 2.28–2.64 Å
Volume 83.2 Å³ per formula unit, formation energy −2.544 eV/atom

Crystal structures (±1.2 kcal/mol per atom)

Tb5Pt2In4
Space group Pbam (No. 55), 22 atoms in the conventional cell
Cell: a = 7.992 Å, b = 18.048 Å, c = 3.629 Å
Tb ×4; neighbours 2 Pt at 2.84 Å, 6 In at 3.20–3.36 Å, 6 Tb at 3.39–3.92 Å
Tb ×4; neighbours 4 Pt at 2.93 Å, 6 In at 3.31–3.35 Å, 7 Tb at 3.63–4.42 Å
Tb ×2; neighbours 8 In at 3.20–3.31 Å, 6 Tb at 3.39–4.42 Å
In ×4; neighbours 2 Pt at 2.90–3.33 Å, 1 In at 3.26 Å, 8 Tb at 3.28–3.35 Å
In ×4; neighbours 1 Pt at 2.94 Å, 8 Tb at 3.20–3.36 Å, 1 In at 3.26 Å
Pt ×4; neighbours 6 Tb at 2.84–2.94 Å, 3 In at 2.90–3.33 Å
Volume 261.7 Å³ per formula unit, formation energy −227 kcal/mol

K2LiNdCl6
Space group Fm-3m (No. 225), 40 atoms in the conventional cell
Cell: a = 10.325 Å
K ×8; neighbours 12 Cl at 3.65 Å
Li ×4; neighbours 6 Cl at 2.49 Å
Nd ×4; neighbours 6 Cl at 2.67 Å
Cl ×24; neighbours 1 Li at 2.49 Å, 1 Nd at 2.67 Å, 4 K at 3.65 Å
Volume 275.2 Å³ per formula unit, formation energy −544 kcal/mol
Same arrangement of atoms: Sr2CrReO6, Rb2NaYCl6, Cs2RbSbI6, K2BiAuCl6

MgLa2Hg
Space group Fm-3m (No. 225), 16 atoms in the conventional cell
Cell: a = 7.789 Å
La ×8; neighbours 4 Hg at 3.37 Å, 4 Mg at 3.37 Å, 6 La at 3.89 Å
Mg ×4; neighbours 8 La at 3.37 Å
Hg ×4; neighbours 8 La at 3.37 Å
Volume 118.1 Å³ per formula unit, formation energy −31 kcal/mol
Same arrangement of atoms: Sm2CdTl, Sc2NiGa, Ca2ZnCd, La2CdTl